# Crystal structures (computed, from a machine-learned potential, ±1.2 kcal/mol per atom)

Ag2Ca5Al12Si12O48
Space group P1 (No. 1), 79 atoms in the conventional cell
Cell: a = 11.952 Å, b = 11.977 Å, c = 12.865 Å, α = 89.64 °, β = 89.51 °, γ = 89.99 °
Ca: neighbours 5 O at 2.16–2.53 Å
Al: neighbours 4 O at 1.66–1.82 Å
Si: neighbours 4 O at 1.56–1.69 Å
Ag: neighbours 4 O at 2.19–2.65 Å
O: neighbours 0 to 2 Si at 1.56–1.69 Å, 0 to 1 Ag at 2.19–2.65 Å, 0 to 2 Al at 1.66–1.82 Å, 0 to 2 Ca at 2.16–2.53 Å
Volume 1841.6 Å³ per formula unit, formation energy -5656 kcal/mol

---

USe2O7
Space group P-1 (No. 2), 40 atoms in the conventional cell
Cell: a = 6.682 Å, b = 9.376 Å, c = 11.522 Å, α = 109.78 °, β = 92.86 °, γ = 94.13 °
U ×2 at 0.8678 0.3469 0.7604; neighbours 7 O at 1.78–2.49 Å
U ×2 at 0.5750 0.9521 0.7608; neighbours 7 O at 1.78–2.48 Å
Se ×2 at 0.5126 0.6349 0.8823; neighbours 3 O at 1.65–1.80 Å
Se ×2 at 0.9626 0.7662 0.8829; neighbours 3 O at 1.65–1.80 Å
Se ×2 at 0.3429 0.2497 0.6535; neighbours 3 O at 1.66–1.81 Å
Se ×2 at 0.0681 0.9589 0.6533; neighbours 3 O at 1.66–1.80 Å
O ×2 at 0.4337 0.7511 0.8132; neighbours 1 Se at 1.65 Å, 1 U at 2.32 Å
O ×2 at 0.0236 0.5920 0.8124; neighbours 1 Se at 1.65 Å, 1 U at 2.32 Å
O ×2 at 0.5409 0.1847 0.7107; neighbours 1 Se at 1.69 Å, 2 U at 2.46–2.49 Å
O ×2 at 0.8898 0.0747 0.7170; neighbours 1 Se at 1.69 Å, 2 U at 2.45–2.48 Å
O ×2 at 0.2352 0.9904 0.7726; neighbours 1 Se at 1.66 Å, 1 U at 2.33 Å
O ×2 at 0.2120 0.3173 0.7759; neighbours 1 Se at 1.66 Å, 1 U at 2.34 Å
O ×2 at 0.4763 0.1541 0.3996; neighbours 1 U at 1.78 Å
O ×2 at 0.3686 0.9353 0.0810; neighbours 1 U at 1.78 Å
O ×2 at 0.1548 0.6301 0.0815; neighbours 1 U at 1.78 Å
O ×2 at 0.1129 0.6842 0.3994; neighbours 1 U at 1.78 Å
O ×2 at 0.8063 0.9290 0.4258; neighbours 2 Se at 1.80 Å
O ×2 at 0.2522 0.2667 0.0388; neighbours 2 Se at 1.80 Å
O ×2 at 0.1525 0.1914 0.2328; neighbours 1 Se at 1.68 Å, 1 U at 2.35 Å
O ×2 at 0.4031 0.5043 0.2345; neighbours 1 Se at 1.68 Å, 1 U at 2.35 Å
Volume 168.8 Å³ per formula unit, formation energy -423 kcal/mol

---

CdBiS2Cl
Space group Pnma (No. 62), 20 atoms in the conventional cell
Cell: a = 9.510 Å, b = 3.946 Å, c = 12.477 Å
Cd ×4 at 0.4939 0.2500 0.7643; neighbours 4 S at 2.58–2.78 Å, 2 Cl at 2.63 Å
Bi ×4 at 0.3040 0.7500 0.5278; neighbours 5 S at 2.58–2.99 Å
S ×4 at 0.2505 0.2500 0.6692; neighbours 2 Cd at 2.58–2.60 Å, 2 Bi at 2.69 Å
S ×4 at 0.9494 0.2500 0.1134; neighbours 3 Bi at 2.58–2.99 Å, 2 Cd at 2.78 Å
Cl ×4 at 0.5733 0.2500 0.1055; neighbours 2 Cd at 2.63 Å
Volume 117.0 Å³ per formula unit, formation energy -85 kcal/mol

---

Ti2FeRu
Space group Fm-3m (No. 225), 16 atoms in the conventional cell
Cell: a = 6.038 Å
Ti ×8 at 0.7500 0.2500 0.7500; neighbours 4 Ru at 2.61 Å, 4 Fe at 2.61 Å, 6 Ti at 3.02 Å
Fe ×4 at 0.5000 0.0000 0.0000; neighbours 8 Ti at 2.61 Å, 6 Ru at 3.02 Å
Ru ×4 at 0.5000 0.5000 0.0000; neighbours 8 Ti at 2.61 Å, 6 Fe at 3.02 Å
Volume 55.0 Å³ per formula unit, formation energy -49 kcal/mol
Same arrangement of atoms: MgHo2Ru, LuPd2Sb, YPd2Pb, ScIr2Al